Isostructural L3PbC, L = La, Nd, Tm, Yb and Lu, Pm-3m (No. 221) (computed, ±0.05 eV per atom)

| compound | a (Å) | volume per formula unit (Å³) | L–C distance (Å) | formation energy (eV per formula unit) |
| --- | --- | --- | --- | --- |
| La3PbC | 5.200 | 140.6 | 2.60 | -2.52 |
| Nd3PbC | 5.030 | 127.3 | 2.51 | -3.13 |
| Tm3PbC | 4.780 | 109.2 | 2.39 | -3.72 |
| Yb3PbC | 4.809 | 111.2 | 2.40 | -2.33 |
| Lu3PbC | 4.733 | 106.0 | 2.37 | -3.54 |

Isostructural PbH5C2N6SR, R = Cl, Br and I, P2_1/c (No. 14)

compound: PbH5C2N6SCl, PbH5C2N6SBr, PbH5C2N6SI
a (Å): 9.509, 9.794, 10.133
b (Å): 11.331, 11.400, 11.552
c (Å): 7.423, 7.501, 7.681
β (°): 107.0, 106.9, 107.0
volume per formula unit (Å³): 191.2, 200.3, 215.0
R–Pb distance (Å): 3.06, 3.14, 3.28
energy of formation (eV per formula unit): -0.04, 0.40, 0.91

Ca2Pb polymorphs (±7 meV/atom)

A) Pnma, 96.2 Å³ per formula unit, relative energy 0 meV/atom; a = 7.996 Å, b = 5.030 Å, c = 9.567 Å
   Ca (0.346, 0.750, 0.431): 4 Pb at 3.15–3.25 Å, 8 Ca at 3.75–3.85 Å
   Ca (0.476, 0.750, 0.819): 5 Pb at 3.34–3.67 Å, 10 Ca at 3.75–4.30 Å
   Pb (0.749, 0.750, 0.388): 9 Ca at 3.15–3.67 Å
B) Fm-3m, 106.9 Å³ per formula unit, relative energy 24 meV/atom; a = 7.533 Å
   Ca (0.750, 0.750, 0.250): 4 Pb at 3.26 Å, 6 Ca at 3.77 Å
   Pb (0.000, 0.500, 0.000): 8 Ca at 3.26 Å